Relaxed crystal structure (computed, ±3 kJ/mol per atom)

### Cs2AgGaF6
Space group Fm-3m (No. 225), 40 atoms in the conventional cell
Cell: a = 8.740 Å
Cs ×8 at 0.2500 0.7500 0.7500; neighbours 12 F at 3.10 Å
Ga ×4 at 0.0000 0.0000 0.0000; neighbours 6 F at 1.90 Å
Ag ×4 at 0.0000 0.5000 0.0000; neighbours 6 F at 2.47 Å
F ×24 at 0.0000 0.5000 0.7171; neighbours 1 Ga at 1.90 Å, 1 Ag at 2.47 Å, 4 Cs at 3.10 Å
Volume 166.9 Å³ per formula unit, formation energy -2624 kJ/mol